Relaxed crystal structure (calculated, ±1.2 kcal/mol per atom)

NiH4PClO3
Space group Pbca (No. 61), 80 atoms in the conventional cell
Cell: a = 7.281 Å, b = 12.926 Å, c = 9.309 Å
Ni ×8 at 0.1154 0.9986 0.8549
P ×8 at 0.2257 0.3457 0.6121
H ×8 at 0.2989 0.2772 0.5122
H ×8 at 0.1336 0.2859 0.7134
H ×8 at 0.5753 0.4112 0.5783
H ×8 at 0.7061 0.4098 0.4420
Cl ×8 at 0.8743 0.1008 0.7346
O ×8 at 0.0825 0.4131 0.5370
O ×8 at 0.7025 0.4033 0.5456
O ×8 at 0.3829 0.4044 0.6812
Volume 109.5 Å³ per formula unit, formation energy -272 kcal/mol